Crystal structures (computed, machine-learned potential, ±0.7 kcal/mol per atom)

### Rb2Li3BP4O14
Space group Cmce (No. 64), 192 atoms in the conventional cell
Cell: a = 23.852 Å, b = 14.071 Å, c = 7.029 Å
Rb ×8 at 0.5000 0.6135 0.7012
Rb ×8 at 0.2500 0.3449 0.7500
Li ×8 at 0.8821 0.5000 0.0000
Li ×16 at 0.3661 0.2646 0.5235
B ×8 at 0.8808 0.5000 0.5000
P ×16 at 0.8111 0.5958 0.7408
P ×16 at 0.4374 0.8642 0.6975
O ×16 at 0.8087 0.6761 0.6030
O ×16 at 0.8459 0.5083 0.6702
O ×16 at 0.8299 0.6163 0.9401
O ×8 at 0.7500 0.5472 0.7500
O ×8 at 0.5000 0.8331 0.6351
O ×16 at 0.4058 0.7726 0.7196
O ×16 at 0.4396 0.9280 0.8651
O ×16 at 0.4169 0.9159 0.5137
Volume 294.9 Å³ per formula unit, formation energy -1464 kcal/mol

### Li2SnBPO7
Space group P2_1/m (No. 11), 24 atoms in the conventional cell
Cell: a = 5.059 Å, b = 6.389 Å, c = 9.249 Å, β = 93.27 °
Li ×4 at 0.2527 0.4754 0.8477
Sn ×2 at 0.7822 0.2500 0.6588
B ×2 at 0.7427 0.2500 0.9297
P ×2 at 0.7251 0.7500 0.5709
O ×2 at 0.2853 0.7500 0.9294
O ×2 at 0.9830 0.2500 0.8590
O ×2 at 0.5275 0.2500 0.8222
O ×4 at 0.8045 0.9374 0.6645
O ×2 at 0.1429 0.2500 0.5734
O ×2 at 0.4238 0.7500 0.5343
Volume 149.2 Å³ per formula unit, formation energy -661 kcal/mol

### LiZnBP2O11
Space group P6_1 (No. 169), 96 atoms in the conventional cell
Cell: a = 9.755 Å, c = 14.575 Å
Li ×6 at 0.1130 0.5372 0.3056
Zn ×6 at 0.5113 0.5223 0.3153
B ×6 at 0.8320 0.1454 0.8016
P ×6 at 0.1335 0.3693 0.8163
P ×6 at 0.8386 0.2468 0.6247
O ×6 at 0.2765 0.3824 0.8627
O ×6 at 0.7503 0.1377 0.3857
O ×6 at 0.8653 0.4011 0.5857
O ×6 at 0.1682 0.4167 0.7130
O ×6 at 0.2535 0.9962 0.8859
O ×6 at 0.9810 0.2226 0.6043
O ×6 at 0.0791 0.4778 0.8568
O ×6 at 0.9979 0.1442 0.1762
O ×6 at 0.8226 0.2537 0.7314
O ×6 at 0.9964 0.1954 0.8208
O ×6 at 0.6882 0.1079 0.5877
Volume 200.2 Å³ per formula unit, formation energy -717 kcal/mol

### Rb5Li6B11O22
Space group C2 (No. 5), 88 atoms in the conventional cell
Cell: a = 11.575 Å, b = 7.090 Å, c = 13.647 Å, β = 106.85 °
Rb ×4 at 0.6793 0.3741 0.2876
Rb ×4 at 0.7968 0.6782 0.0887
Rb ×2 at 0.0000 0.0159 0.5000
Li ×4 at 0.0798 0.4922 0.0950
Li ×4 at 0.2245 0.3414 0.2680
Li ×4 at 0.2096 0.7082 0.5461
B ×4 at 0.9508 0.6009 0.3357
B ×4 at 0.9948 0.1616 0.0910
B ×4 at 0.0120 0.3005 0.2662
B ×4 at 0.3422 0.6073 0.1846
B ×2 at 0.0000 0.8676 0.0000
B ×4 at 0.1452 0.4593 0.4260
O ×4 at 0.8582 0.7060 0.3410
O ×4 at 0.1172 0.3071 0.3598
O ×4 at 0.2349 0.5374 0.1839
O ×4 at 0.0629 0.6087 0.4137
O ×4 at 0.9468 0.4828 0.2543
O ×2 at 0.0000 0.6787 0.0000
O ×4 at 0.8693 0.1386 0.0935
O ×4 at 0.5473 0.4714 0.0895
O ×4 at 0.9296 0.1520 0.2760
O ×4 at 0.0634 0.2661 0.1820
O ×2 at 0.0000 0.2692 0.0000
O ×4 at 0.2498 0.4642 0.4989
Volume 535.9 Å³ per formula unit, formation energy -2661 kcal/mol

### RbLiB4O7
Space group P2_12_12_1 (No. 19), 104 atoms in the conventional cell
Cell: a = 8.544 Å, b = 11.214 Å, c = 12.710 Å
Rb ×4 at 0.3597 0.9634 0.0985
Rb ×4 at 0.6993 0.8757 0.7962
Li ×4 at 0.7434 0.1750 0.7990
Li ×4 at 0.0737 0.1465 0.8809
B ×4 at 0.3483 0.2300 0.9950
B ×4 at 0.4181 0.1052 0.8416
B ×4 at 0.2252 0.9304 0.8355
B ×4 at 0.0609 0.7536 0.8090
B ×4 at 0.0099 0.8871 0.9640
B ×4 at 0.9810 0.8646 0.1577
B ×4 at 0.7928 0.9843 0.0638
B ×4 at 0.6130 0.1370 0.9878
O ×4 at 0.3049 0.1790 0.9017
O ×4 at 0.4723 0.1796 0.7520
O ×4 at 0.3394 0.0003 0.7953
O ×4 at 0.1942 0.8246 0.7835
O ×4 at 0.0311 0.6608 0.7484
O ×4 at 0.9752 0.7863 0.8959
O ×4 at 0.1353 0.9636 0.9195
O ×4 at 0.8705 0.9626 0.9731
O ×4 at 0.0616 0.8438 0.0680
O ×4 at 0.8419 0.9287 0.1568
O ×4 at 0.6718 0.0606 0.0740
O ×4 at 0.5462 0.0655 0.9056
O ×4 at 0.7436 0.2080 0.9453
O ×4 at 0.4957 0.2175 0.0351
Volume 152.2 Å³ per formula unit, formation energy -809 kcal/mol

### Rb2Li5B7O14
Space group Ama2 (No. 40), 112 atoms in the conventional cell
Cell: a = 20.430 Å, b = 13.389 Å, c = 4.382 Å
Rb ×8 at 0.6548 0.3101 0.9680
Li ×4 at 0.7500 0.1688 0.4640
Li ×8 at 0.5637 0.0159 0.9845
Li ×8 at 0.4882 0.0838 0.4807
B ×4 at 0.7500 0.4070 0.4698
B ×8 at 0.6891 0.0690 0.9614
B ×8 at 0.4931 0.1997 0.9590
B ×8 at 0.6259 0.0731 0.4572
O ×4 at 0.7500 0.3074 0.4721
O ×8 at 0.6913 0.4593 0.4693
O ×8 at 0.5085 0.2822 0.1406
O ×4 at 0.7500 0.1141 0.0608
O ×8 at 0.6754 0.1044 0.6469
O ×8 at 0.6324 0.1003 0.1503
O ×8 at 0.5723 0.0226 0.5476
O ×8 at 0.4802 0.1092 0.0567
Volume 299.7 Å³ per formula unit, formation energy -1709 kcal/mol

### LiBS2O8
Space group Pc (No. 7), 48 atoms in the conventional cell
Cell: a = 7.581 Å, b = 9.283 Å, c = 8.438 Å, β = 92.79 °
Li ×2 at 0.2373 0.3768 0.5344
Li ×2 at 0.7207 0.8298 0.8686
B ×2 at 0.2175 0.1000 0.0193
B ×2 at 0.7337 0.6477 0.3965
S ×2 at 0.5726 0.1215 0.0138
S ×2 at 0.1188 0.1130 0.3209
S ×2 at 0.6461 0.4443 0.5987
S ×2 at 0.0865 0.6622 0.3777
O ×2 at 0.5726 0.1765 0.1720
O ×2 at 0.6950 0.0097 0.9835
O ×2 at 0.2354 0.2105 0.4045
O ×2 at 0.9486 0.1663 0.2708
O ×2 at 0.4633 0.4704 0.5609
O ×2 at 0.7170 0.3123 0.5427
O ×2 at 0.0867 0.5144 0.4232
O ×2 at 0.1674 0.6988 0.2341
O ×2 at 0.3908 0.0677 0.9598
O ×2 at 0.5927 0.2451 0.8958
O ×2 at 0.2139 0.0496 0.1825
O ×2 at 0.0879 0.9790 0.4195
O ×2 at 0.6830 0.5400 0.2765
O ×2 at 0.7556 0.5720 0.5474
O ×2 at 0.1749 0.2541 0.0155
O ×2 at 0.8987 0.7214 0.3662
Volume 148.3 Å³ per formula unit, formation energy -522 kcal/mol

### LiBS4O14
Space group P2_12_12_1 (No. 19), 160 atoms in the conventional cell
Cell: a = 10.751 Å, b = 10.774 Å, c = 17.683 Å
Li ×4 at 0.8898 0.1456 0.5907
Li ×4 at 0.3762 0.6570 0.6513
B ×4 at 0.0944 0.1473 0.8721
B ×4 at 0.3563 0.1206 0.6273
S ×4 at 0.1649 0.3397 0.9610
S ×4 at 0.3215 0.2244 0.8553
S ×4 at 0.9071 0.0913 0.7846
S ×4 at 0.9798 0.9282 0.9006
S ×4 at 0.2774 0.9212 0.6963
S ×4 at 0.1592 0.0230 0.5669
S ×4 at 0.5939 0.1774 0.6488
S ×4 at 0.4097 0.3511 0.6066
O ×4 at 0.1516 0.3035 0.0373
O ×4 at 0.1582 0.4661 0.9410
O ×4 at 0.4399 0.1694 0.8603
O ×4 at 0.2927 0.3135 0.7996
O ×4 at 0.8148 0.1432 0.8323
O ×4 at 0.8871 0.0797 0.7063
O ×4 at 0.8726 0.9117 0.9451
O ×4 at 0.0701 0.8335 0.8942
O ×4 at 0.2180 0.8910 0.7647
O ×4 at 0.3767 0.8481 0.6680
O ×4 at 0.1260 0.9590 0.5007
O ×4 at 0.0825 0.1181 0.5970
O ×4 at 0.6990 0.1772 0.6013
O ×4 at 0.6039 0.1447 0.7259
O ×4 at 0.3769 0.4672 0.6370
O ×4 at 0.4255 0.3332 0.5281
O ×4 at 0.0777 0.2679 0.9092
O ×4 at 0.2254 0.1205 0.8596
O ×4 at 0.0321 0.1536 0.7983
O ×4 at 0.0396 0.0523 0.9207
O ×4 at 0.3145 0.0584 0.6966
O ×4 at 0.2941 0.0671 0.5612
O ×4 at 0.4893 0.1052 0.6104
O ×4 at 0.3258 0.2512 0.6398
O ×4 at 0.3000 0.2880 0.9376
O ×4 at 0.9365 0.9530 0.8132
O ×4 at 0.1697 0.9187 0.6325
O ×4 at 0.5396 0.3179 0.6478
Volume 256.0 Å³ per formula unit, formation energy -749 kcal/mol